# Crystal structure (computed, from a machine-learned potential, ±0.7 kcal/mol per atom)

### CrS
Space group P6_3/mmc (No. 194), 4 atoms in the conventional cell
Cell: a = 3.476 Å, c = 5.876 Å
Cr ×2 at 0.0000 0.0000 0.5000; neighbours 6 S at 2.49 Å
S ×2 at 0.6667 0.3333 0.7500; neighbours 6 Cr at 2.49 Å
Volume 30.7 Å³ per formula unit, formation energy -34 kcal/mol